## Crystal structures (calculated, from a machine-learned potential, ±0.04 eV/atom)

Rb2ScSi4O10F
Space group P2_1/m (No. 11), 72 atoms in the conventional cell
Cell: a = 11.457 Å, b = 8.341 Å, c = 11.659 Å, β = 111.15 °
Rb ×2 at 0.9436 0.2500 0.0528; neighbours 9 O at 2.85–3.31 Å, 1 F at 2.96 Å
Rb ×2 at 0.5803 0.7500 0.5814; neighbours 11 O at 2.85–3.71 Å
Rb ×2 at 0.5090 0.2500 0.0287; neighbours 11 O at 2.85–3.56 Å, 1 F at 2.93 Å
Rb ×2 at 0.9699 0.7500 0.5328; neighbours 9 O at 2.92–3.62 Å, 2 F at 3.34–3.49 Å
Sc ×4 at 0.7934 0.9970 0.2097; neighbours 4 O at 2.07–2.09 Å, 2 F at 2.08–2.13 Å
Si ×4 at 0.8902 0.0601 0.7281; neighbours 4 O at 1.58–1.64 Å
Si ×4 at 0.5180 0.9338 0.2523; neighbours 4 O at 1.58–1.64 Å
Si ×4 at 0.7465 0.5629 0.8912; neighbours 4 O at 1.57–1.63 Å
Si ×4 at 0.7265 0.0620 0.4627; neighbours 4 O at 1.58–1.64 Å
O ×2 at 0.9025 0.2500 0.7091; neighbours 2 Si at 1.61 Å, 1 Rb at 3.62 Å
O ×2 at 0.2155 0.2500 0.1149; neighbours 2 Si at 1.63 Å, 2 Rb at 2.93–3.47 Å
O ×4 at 0.7777 0.9946 0.6041; neighbours 2 Si at 1.64 Å, 2 Rb at 2.99–3.32 Å
O ×4 at 0.8437 0.0357 0.8439; neighbours 2 Si at 1.63 Å, 2 Rb at 2.90–3.31 Å
O ×2 at 0.4679 0.7500 0.2400; neighbours 2 Si at 1.63 Å, 2 Rb at 3.24–3.71 Å
O ×4 at 0.3943 0.0477 0.2118; neighbours 2 Si at 1.63 Å, 2 Rb at 2.87–3.34 Å
O ×4 at 0.5912 0.9710 0.3991; neighbours 2 Si at 1.64 Å, 2 Rb at 2.85–3.11 Å
O ×2 at 0.6902 0.2500 0.4653; neighbours 2 Si at 1.63 Å, 1 Rb at 2.95 Å
O ×4 at 0.0171 0.9696 0.7489; neighbours 1 Si at 1.58 Å, 1 Sc at 2.07 Å, 2 Rb at 2.85–3.00 Å
O ×4 at 0.6027 0.9709 0.1748; neighbours 1 Si at 1.58 Å, 1 Sc at 2.08 Å, 2 Rb at 2.85–2.91 Å
O ×4 at 0.8209 0.0257 0.3955; neighbours 1 Si at 1.58 Å, 1 Sc at 2.09 Å, 2 Rb at 2.92–2.97 Å
O ×4 at 0.7552 0.9948 0.0223; neighbours 1 Si at 1.57 Å, 1 Sc at 2.07 Å, 3 Rb at 2.96–3.56 Å
F ×2 at 0.7727 0.2500 0.1917; neighbours 2 Sc at 2.13 Å, 3 Rb at 2.93–3.49 Å
F ×2 at 0.8141 0.7500 0.2289; neighbours 2 Sc at 2.08 Å, 1 Rb at 3.34 Å
Volume 259.8 Å³ per formula unit, formation energy -3.257 eV/atom

---

Rb2ScSi4O10F
Space group I4/m (No. 87), 72 atoms in the conventional cell
Cell: a = 11.253 Å, c = 8.265 Å
Rb ×8 at 0.8122 0.8089 0.5000; neighbours 9 O at 2.90–3.32 Å, 1 F at 3.02 Å
Sc ×4 at 0.0000 0.0000 0.7564; neighbours 2 F at 2.01–2.12 Å, 4 O at 2.07 Å
Si ×16 at 0.1863 0.4909 0.3095; neighbours 4 O at 1.57–1.63 Å
O ×8 at 0.1797 0.4558 0.5000; neighbours 2 Si at 1.63 Å, 1 Rb at 2.98 Å
O ×16 at 0.3162 0.5004 0.2403; neighbours 1 Si at 1.57 Å, 1 Sc at 2.07 Å, 2 Rb at 2.90–2.93 Å
O ×16 at 0.1157 0.3854 0.2135; neighbours 2 Si at 1.63 Å, 2 Rb at 2.96–3.32 Å
F ×2 at 0.5000 0.5000 0.5000; neighbours 2 Sc at 2.01 Å
F ×2 at 0.0000 0.0000 0.5000; neighbours 2 Sc at 2.12 Å, 4 Rb at 3.02 Å
Volume 261.6 Å³ per formula unit, formation energy -3.254 eV/atom
Same arrangement of atoms: K2ScSi4O10F

---

RbTeOF4
Space group Cc (No. 9), 56 atoms in the conventional cell
Cell: a = 15.686 Å, b = 4.791 Å, c = 13.557 Å, β = 94.30 °
Rb ×4 at 0.7451 0.9059 0.4969; neighbours 8 F at 2.81–3.54 Å, 2 O at 3.01–3.15 Å
Rb ×4 at 0.9419 0.4083 0.2455; neighbours 8 F at 2.78–3.59 Å, 2 O at 3.01–3.07 Å
Te ×4 at 0.5075 0.4651 0.4974; neighbours 1 O at 1.94 Å, 4 F at 1.97–2.01 Å
Te ×4 at 0.6739 0.4567 0.2479; neighbours 1 O at 1.94 Å, 4 F at 1.96–1.99 Å
O ×4 at 0.7744 0.6797 0.2841; neighbours 1 Te at 1.94 Å, 2 Rb at 3.01–3.15 Å
O ×4 at 0.9089 0.1886 0.4518; neighbours 1 Te at 1.94 Å, 2 Rb at 3.01–3.07 Å
F ×4 at 0.7717 0.2072 0.2337; neighbours 1 Te at 1.96 Å, 2 Rb at 2.83–3.25 Å
F ×4 at 0.6817 0.3852 0.3928; neighbours 1 Te at 1.99 Å, 2 Rb at 2.84–3.00 Å
F ×4 at 0.6915 0.5827 0.1109; neighbours 1 Te at 1.99 Å, 2 Rb at 2.96–3.05 Å
F ×4 at 0.6242 0.8298 0.2670; neighbours 1 Te at 1.97 Å, 2 Rb at 2.88–3.54 Å
F ×4 at 0.9858 0.8723 0.1263; neighbours 1 Te at 1.97 Å, 2 Rb at 2.86–3.14 Å
F ×4 at 0.5673 0.8209 0.4762; neighbours 1 Te at 1.98 Å, 2 Rb at 2.81–3.59 Å
F ×4 at 0.9835 0.8915 0.3523; neighbours 1 Te at 2.01 Å, 2 Rb at 2.78–2.92 Å
F ×4 at 0.9167 0.2994 0.0327; neighbours 1 Te at 1.99 Å, 2 Rb at 2.87–2.93 Å
Volume 127.0 Å³ per formula unit, formation energy -1.990 eV/atom

---

Rb2Te2O2F7
Space group P2_1/c (No. 14), 52 atoms in the conventional cell
Cell: a = 5.806 Å, b = 12.585 Å, c = 13.117 Å, β = 112.16 °
Rb ×4 at 0.1252 0.9116 0.6323; neighbours 8 F at 2.78–3.17 Å, 3 O at 3.07–3.22 Å
Rb ×4 at 0.1086 0.3252 0.6258; neighbours 8 F at 2.80–3.15 Å, 2 O at 3.10–3.29 Å
Te ×4 at 0.4132 0.1227 0.8932; neighbours 1 O at 1.88 Å, 4 F at 1.98–2.01 Å
Te ×4 at 0.3282 0.6183 0.8043; neighbours 2 O at 1.94–2.03 Å, 3 F at 1.99–2.03 Å
O ×4 at 0.6304 0.6159 0.9354; neighbours 1 Te at 1.94 Å, 3 Rb at 3.07–3.29 Å
O ×4 at 0.3786 0.1213 0.7445; neighbours 2 Te at 1.88–2.03 Å, 2 Rb at 3.10 Å
F ×4 at 0.1923 0.6107 0.9227; neighbours 1 Te at 1.99 Å, 3 Rb at 2.93–3.15 Å
F ×4 at 0.3553 0.4605 0.8164; neighbours 1 Te at 1.99 Å, 3 Rb at 2.90–3.17 Å
F ×4 at 0.1532 0.0105 0.8400; neighbours 1 Te at 1.99 Å, 2 Rb at 2.91–2.94 Å
F ×4 at 0.3601 0.7771 0.8310; neighbours 1 Te at 2.03 Å, 3 Rb at 2.97–3.04 Å
F ×4 at 0.1570 0.2380 0.8357; neighbours 1 Te at 2.01 Å, 2 Rb at 2.86–2.88 Å
F ×4 at 0.7040 0.2172 0.9117; neighbours 1 Te at 2.00 Å, 2 Rb at 2.78–2.95 Å
F ×4 at 0.6593 0.0073 0.9135; neighbours 1 Te at 1.98 Å, 1 Rb at 2.80 Å
Volume 221.9 Å³ per formula unit, formation energy -2.131 eV/atom

---

RbZnTiOF5
Space group Ima2 (No. 46), 36 atoms in the conventional cell
Cell: a = 7.205 Å, b = 10.301 Å, c = 7.389 Å
Rb ×4 at 0.7500 0.8671 0.9532; neighbours 10 F at 2.87–3.50 Å, 3 O at 3.46–3.69 Å
Ti ×4 at 0.7500 0.2425 0.2293; neighbours 2 O at 1.68–2.15 Å, 4 F at 1.92 Å
Zn ×4 at 0.5000 0.0000 0.5063; neighbours 6 F at 1.97–2.05 Å
O ×4 at 0.2500 0.7996 0.0091; neighbours 2 Ti at 1.68–2.15 Å, 3 Rb at 3.46–3.69 Å
F ×8 at 0.4368 0.8763 0.7140; neighbours 1 Ti at 1.93 Å, 1 Zn at 2.05 Å, 2 Rb at 2.87–3.45 Å
F ×4 at 0.7500 0.5771 0.0166; neighbours 2 Zn at 1.97 Å, 2 Rb at 3.02–3.28 Å
F ×8 at 0.4435 0.8735 0.3037; neighbours 1 Ti at 1.92 Å, 1 Zn at 2.03 Å, 2 Rb at 3.40–3.50 Å
Volume 137.1 Å³ per formula unit, formation energy -3.133 eV/atom

---

Rb2UO3F4
Space group Pbca (No. 61), 80 atoms in the conventional cell
Cell: a = 8.537 Å, b = 12.381 Å, c = 13.862 Å
Rb ×8 at 0.0143 0.3767 0.8718; neighbours 5 F at 2.76–3.45 Å, 4 O at 2.85–3.06 Å
Rb ×8 at 0.6573 0.6862 0.6622; neighbours 5 F at 2.73–3.52 Å, 6 O at 2.95–3.75 Å
U ×8 at 0.8310 0.4399 0.4202; neighbours 3 O at 1.87–2.40 Å, 4 F at 2.14–2.32 Å
O ×8 at 0.2121 0.4264 0.7025; neighbours 1 U at 2.40 Å, 4 Rb at 2.85–3.75 Å
O ×8 at 0.6600 0.4103 0.3397; neighbours 1 U at 1.87 Å, 3 Rb at 2.96–3.15 Å
O ×8 at 0.9775 0.1449 0.8549; neighbours 1 U at 1.87 Å, 3 Rb at 2.90–3.17 Å
F ×8 at 0.8207 0.0324 0.5113; neighbours 1 U at 2.14 Å, 3 Rb at 2.78–2.89 Å
F ×8 at 0.7490 0.3021 0.5048; neighbours 1 U at 2.19 Å, 2 Rb at 2.73–2.79 Å
F ×8 at 0.0241 0.5691 0.4386; neighbours 2 U at 2.31 Å, 1 Rb at 3.52 Å
F ×8 at 0.1327 0.3204 0.6935; neighbours 4 Rb at 2.76–3.45 Å
Volume 183.1 Å³ per formula unit, formation energy -2.642 eV/atom

---

Rb2VO2F4
Space group Cmcm (No. 63), 36 atoms in the conventional cell
Cell: a = 9.038 Å, b = 8.328 Å, c = 8.234 Å
Rb ×8 at 0.2668 0.5000 0.0000; neighbours 8 F at 2.90–3.22 Å, 4 O at 2.96–3.18 Å
V ×4 at 0.5000 0.7784 0.2500; neighbours 2 O at 1.62–2.02 Å, 4 F at 1.83–1.86 Å
O ×4 at 0.5000 0.9727 0.2500; neighbours 1 V at 1.62 Å, 4 Rb at 3.18 Å
O ×4 at 0.5000 0.5362 0.2500; neighbours 1 V at 2.02 Å, 4 Rb at 2.96 Å
F ×8 at 0.5000 0.7453 0.0306; neighbours 1 V at 1.83 Å, 4 Rb at 2.95–3.22 Å
F ×8 at 0.7057 0.7646 0.2500; neighbours 1 V at 1.86 Å, 4 Rb at 2.90–3.03 Å
Volume 155.0 Å³ per formula unit, formation energy -2.498 eV/atom

---

RbVOF3
Space group Pbam (No. 55), 24 atoms in the conventional cell
Cell: a = 8.461 Å, b = 11.508 Å, c = 3.872 Å
Rb ×4 at 0.0115 0.7767 0.5000; neighbours 8 F at 2.80–3.63 Å, 2 O at 2.93 Å
V ×4 at 0.3061 0.0187 0.0000; neighbours 1 O at 1.60 Å, 5 F at 1.89–2.15 Å
O ×4 at 0.1525 0.9377 0.0000; neighbours 1 V at 1.60 Å, 2 Rb at 2.93 Å
F ×4 at 0.2713 0.6726 0.0000; neighbours 1 V at 1.89 Å, 4 Rb at 2.87–3.16 Å
F ×4 at 0.8324 0.4653 0.5000; neighbours 2 V at 1.96 Å, 2 Rb at 3.08–3.63 Å
F ×4 at 0.0326 0.3963 0.0000; neighbours 2 V at 1.96–2.15 Å, 2 Rb at 2.80 Å
Volume 94.2 Å³ per formula unit, formation energy -3.008 eV/atom